Lowest-energy products of mixtures of solids, 0 K (computed, from a machine-learned potential)

Ag2O + ThO2: no products of lower energy found
US3 + 2 Mg ⟶ 2 MgS + US   -4.85 ± 0.5 eV
Pr2S3 + TcS2: no products of lower energy found
CeN + Ta: no products of lower energy found
Cs2Se + Er ⟶ 2 Cs + ErSe   -0.12 ± 0.15 eV
Ta2O5 + Tm2O3 ⟶ 2 TmTaO4   -1.77 ± 0.2 eV
GeF4 + TcF4: no products of lower energy found
3 H2S + 2 Ce ⟶ 3 H2 + Ce2S3   -10.60 ± 0.6 eV

11 TiCl4 + 22 Mn → 14 MnCl2 + Ti7Cl16 + 4 TiMn2   -2126 ± 80 kJ/mol
10 CrCl3 + 10 Ga → 9 CrCl2 + 6 GaCl2 + CrGa4   -337 ± 80 kJ/mol
EuF3 + Nb: no products of lower energy found
Sm2Te3 + EuTe: no products of lower energy found